Relaxed crystal structure (computed, ±3 kJ/mol per atom)

### Zr3I
Space group Pm-3m (No. 221), 4 atoms in the conventional cell
Cell: a = 4.430 Å
Zr ×3 at 0.0000 0.5000 0.5000; neighbours 4 I at 3.13 Å
I ×1 at 0.0000 0.0000 0.0000; neighbours 12 Zr at 3.13 Å
Volume 87.0 Å³ per formula unit, formation energy 55 kJ/mol
Same arrangement of atoms: HfH3, In3Se